## Crystal structures (computed, from a machine-learned potential, ±0.07 eV/atom)

Ti2VHO6
Space group P2_1/c (No. 14), 40 atoms in the conventional cell
Cell: a = 8.504 Å, b = 4.526 Å, c = 9.979 Å, β = 92.59 °
Ti ×4 at 0.5945 0.5025 0.8784; neighbours 6 O at 1.86–2.05 Å, 1 Ti at 2.87 Å
Ti ×4 at 0.7271 0.4735 0.6189; neighbours 6 O at 1.82–2.11 Å, 1 Ti at 2.87 Å
V ×4 at 0.9097 0.5110 0.3520; neighbours 6 O at 1.94–2.11 Å
H ×4 at 0.0954 0.0724 0.4398; neighbours 1 O at 0.97 Å
O ×4 at 0.5752 0.2766 0.7048; neighbours 3 Ti at 1.82–2.05 Å
O ×4 at 0.7441 0.7056 0.7842; neighbours 2 Ti at 1.86–1.95 Å, 1 V at 2.00 Å
O ×4 at 0.4119 0.2866 0.9593; neighbours 3 Ti at 1.88–2.03 Å
O ×4 at 0.2571 0.7848 0.0513; neighbours 2 Ti at 1.91 Å, 1 V at 2.03 Å
O ×4 at 0.0854 0.2832 0.4576; neighbours 1 H at 0.97 Å, 2 V at 2.06–2.11 Å, 1 Ti at 2.11 Å
O ×4 at 0.9106 0.2571 0.1949; neighbours 2 V at 1.94–1.96 Å, 1 Ti at 2.00 Å
Volume 95.9 Å³ per formula unit, formation energy -2.777 eV/atom

TlHO
Space group C2 (No. 5), 48 atoms in the conventional cell
Cell: a = 5.834 Å, b = 5.842 Å, c = 23.904 Å, β = 90.54 °
Tl ×4 at 0.2718 0.1799 0.4405; neighbours 3 O at 2.41–2.57 Å
Tl ×4 at 0.7315 0.1674 0.0588; neighbours 3 O at 2.41–2.56 Å
Tl ×4 at 0.5424 0.4051 0.3067; neighbours 3 O at 2.42–2.57 Å
Tl ×4 at 0.4960 0.9063 0.1890; neighbours 3 O at 2.42–2.55 Å
H ×4 at 0.4834 0.4052 0.1813; neighbours 1 O at 0.97 Å
H ×4 at 0.5557 0.9010 0.3144; neighbours 1 O at 0.97 Å
H ×4 at 0.2197 0.1656 0.0663; neighbours 1 O at 0.97 Å
H ×4 at 0.7851 0.1755 0.4348; neighbours 1 O at 0.96 Å
O ×4 at 0.0807 0.9841 0.2079; neighbours 1 H at 0.97 Å, 3 Tl at 2.42–2.55 Å
O ×4 at 0.4574 0.9794 0.2880; neighbours 1 H at 0.97 Å, 3 Tl at 2.42–2.57 Å
O ×4 at 0.3158 0.2443 0.0399; neighbours 1 H at 0.97 Å, 3 Tl at 2.41–2.56 Å
O ×4 at 0.6882 0.2559 0.4607; neighbours 1 H at 0.96 Å, 3 Tl at 2.41–2.57 Å
Volume 50.9 Å³ per formula unit, formation energy -0.790 eV/atom

TlHO
Space group P1 (No. 1), 24 atoms in the conventional cell
Cell: a = 3.605 Å, b = 4.888 Å, c = 23.220 Å, α = 92.73 °, β = 94.24 °, γ = 90.34 °
Tl ×1 at 0.6165 0.7934 0.0795; neighbours 3 O at 2.39–2.49 Å
Tl ×1 at 0.0519 0.2642 0.9467; neighbours 3 O at 2.38–2.49 Å
Tl ×1 at 0.7953 0.1668 0.4424; neighbours 3 O at 2.39–2.49 Å
Tl ×1 at 0.3588 0.6968 0.5762; neighbours 3 O at 2.39–2.49 Å
Tl ×1 at 0.1871 0.2912 0.1919; neighbours 3 O at 2.38–2.66 Å
Tl ×1 at 0.4918 0.7421 0.8302; neighbours 3 O at 2.38–2.48 Å
Tl ×1 at 0.2366 0.6460 0.3303; neighbours 3 O at 2.36–2.59 Å
Tl ×1 at 0.9177 0.1964 0.6881; neighbours 3 O at 2.46–2.53 Å
H ×1 at 0.7478 0.2138 0.2797; neighbours 1 O at 0.97 Å
H ×1 at 0.4537 0.1791 0.7681; neighbours 1 O at 0.97 Å
H ×1 at 0.8763 0.8121 0.2328; neighbours 1 O at 0.97 Å
H ×1 at 0.9782 0.3075 0.8113; neighbours 1 O at 0.97 Å
H ×1 at 0.2988 0.7186 0.4565; neighbours 1 O at 0.97 Å
H ×1 at 0.8485 0.2427 0.5621; neighbours 1 O at 0.97 Å
H ×1 at 0.1072 0.3391 0.0669; neighbours 1 O at 0.97 Å
H ×1 at 0.5548 0.8168 0.9586; neighbours 1 O at 0.97 Å
O ×1 at 0.6923 0.3998 0.2689; neighbours 1 H at 0.97 Å, 4 Tl at 2.49–2.66 Å
O ×1 at 0.4449 0.0053 0.7462; neighbours 1 H at 0.97 Å, 3 Tl at 2.38–2.46 Å
O ×1 at 0.1017 0.9049 0.2485; neighbours 1 H at 0.97 Å, 2 Tl at 2.36–2.38 Å
O ×1 at 0.9692 0.4561 0.7852; neighbours 1 H at 0.97 Å, 3 Tl at 2.48–2.53 Å
O ×1 at 0.3125 0.8799 0.4823; neighbours 1 H at 0.97 Å, 3 Tl at 2.39–2.49 Å
O ×1 at 0.8379 0.3920 0.5362; neighbours 1 H at 0.97 Å, 3 Tl at 2.39–2.49 Å
O ×1 at 0.0962 0.4866 0.0406; neighbours 1 H at 0.97 Å, 3 Tl at 2.38–2.49 Å
O ×1 at 0.5690 0.9749 0.9853; neighbours 1 H at 0.97 Å, 3 Tl at 2.39–2.49 Å
Volume 50.9 Å³ per formula unit, formation energy -0.805 eV/atom

TmH3O3
Space group P2_1/c (No. 14), 28 atoms in the conventional cell
Cell: a = 4.995 Å, b = 10.419 Å, c = 5.884 Å, β = 98.98 °
Tm ×4 at 0.5563 0.6590 0.5984; neighbours 6 O at 2.21–2.28 Å
H ×4 at 0.8546 0.1937 0.6241; neighbours 1 O at 0.97 Å
H ×4 at 0.3048 0.9291 0.6696; neighbours 1 O at 0.97 Å
H ×4 at 0.0571 0.3561 0.6976; neighbours 1 O at 0.97 Å
O ×4 at 0.7035 0.4611 0.6762; neighbours 1 H at 0.97 Å, 2 Tm at 2.21–2.28 Å
O ×4 at 0.6615 0.1749 0.5989; neighbours 1 H at 0.97 Å, 2 Tm at 2.23–2.27 Å
O ×4 at 0.8213 0.7895 0.8397; neighbours 1 H at 0.97 Å, 2 Tm at 2.23 Å
Volume 75.6 Å³ per formula unit, formation energy -2.117 eV/atom

TmHO2
Space group Pnma (No. 62), 16 atoms in the conventional cell
Cell: a = 10.814 Å, b = 3.460 Å, c = 4.970 Å
Tm ×4 at 0.8553 0.7500 0.0922; neighbours 6 O at 2.18–2.35 Å
H ×4 at 0.5958 0.7500 0.1365; neighbours 1 O at 0.98 Å
O ×4 at 0.0647 0.7500 0.1778; neighbours 1 H at 0.98 Å, 3 Tm at 2.30–2.35 Å
O ×4 at 0.3086 0.2500 0.1618; neighbours 3 Tm at 2.18 Å
Volume 46.5 Å³ per formula unit, formation energy -2.901 eV/atom

UH2O4
Space group Fmm2 (No. 42), 28 atoms in the conventional cell
Cell: a = 5.906 Å, b = 10.530 Å, c = 5.745 Å
U ×4 at 0.0000 0.5000 0.4903; neighbours 6 O at 2.04–2.08 Å
H ×8 at 0.0000 0.7547 0.8543; neighbours 1 O at 0.97 Å
O ×8 at 0.0000 0.8035 0.9983; neighbours 1 H at 0.97 Å, 1 U at 2.07 Å
O ×8 at 0.2495 0.0000 0.7451; neighbours 2 U at 2.04–2.08 Å
Volume 89.3 Å³ per formula unit, formation energy -2.177 eV/atom

* * *

## Crystal structures (±6 kJ/mol per atom)

### UH2O4
Space group Pbca (No. 61), 28 atoms in the conventional cell
Cell: a = 5.651 Å, b = 6.247 Å, c = 9.890 Å
U ×4 at 0.0000 0.5000 0.5000
H ×8 at 0.1645 0.8250 0.6765
O ×8 at 0.1499 0.9688 0.8411
O ×8 at 0.1933 0.7920 0.5817
Volume 87.3 Å³ per formula unit, formation energy -1572 kJ/mol

### UH4O6
Space group Pnma (No. 62), 44 atoms in the conventional cell
Cell: a = 8.305 Å, b = 8.609 Å, c = 6.781 Å
U ×4 at 0.6430 0.7500 0.7487
H ×8 at 0.6284 0.0894 0.6135
H ×8 at 0.6855 0.1036 0.8344
O ×8 at 0.1073 0.3348 0.1219
O ×8 at 0.6438 0.4683 0.7367
O ×4 at 0.7182 0.7500 0.4978
O ×4 at 0.5710 0.7500 0.9955
Volume 121.2 Å³ per formula unit, formation energy -1862 kJ/mol

### UH2O4
Space group P2_1/c (No. 14), 14 atoms in the conventional cell
Cell: a = 5.669 Å, b = 5.383 Å, c = 5.897 Å, β = 115.49 °
U ×2 at 0.5000 0.5000 0.5000
H ×4 at 0.9988 0.6672 0.3522
O ×4 at 0.1501 0.6808 0.3155
O ×4 at 0.3654 0.1916 0.1913
Volume 81.2 Å³ per formula unit, formation energy -1494 kJ/mol

### UH2O4
Space group Cmce (No. 64), 28 atoms in the conventional cell
Cell: a = 4.222 Å, b = 10.317 Å, c = 6.835 Å
U ×4 at 0.5000 0.0000 0.0000
H ×8 at 0.0000 0.1631 0.1466
O ×8 at 0.0000 0.3398 0.0997
O ×8 at 0.0000 0.0687 0.1511
Volume 74.4 Å³ per formula unit, formation energy -1574 kJ/mol